## Crystal structures of Cu2GeS3 (calculated, machine-learned potential, ±0.9 kcal/mol)

1) Imm2, 109.4 Å³ per formula unit, energy above the lowest 0.9 kcal/mol
   Cu: 4 S at 2.28–2.32 Å
   Ge: 4 S at 2.18–2.33 Å
   S: 1 Ge at 2.18 Å, 3 Cu at 2.28 Å
   S: 2 Cu at 2.32 Å, 2 Ge at 2.33 Å
2) Cc, 109.4 Å³ per formula unit, energy above the lowest 0.0 kcal/mol
   Cu: 4 S at 2.28–2.34 Å
   Cu: 4 S at 2.28–2.32 Å
   Ge: 4 S at 2.18–2.32 Å
   S: 1 Ge at 2.18 Å, 3 Cu at 2.28–2.29 Å
   S: 1 Ge at 2.18 Å, 3 Cu at 2.29 Å
   S: 2 Ge at 2.30–2.32 Å, 2 Cu at 2.32–2.34 Å
3) Fdd2, 109.4 Å³ per formula unit, energy above the lowest 0.5 kcal/mol
   Cu: 4 S at 2.28–2.35 Å
   Cu: 4 S at 2.29–2.34 Å
   Cu: 4 S at 2.28 Å
   Ge: 4 S at 2.18–2.32 Å
   S: 2 Ge at 2.30–2.32 Å, 2 Cu at 2.34 Å
   S: 1 Ge at 2.18 Å, 3 Cu at 2.28 Å
   S: 1 Ge at 2.18 Å, 3 Cu at 2.28 Å

---

## Crystal structures of MgCuGe2O6 (±6 kJ/mol)

a) P-1, 108.9 Å³ per formula unit, relative energy 0.0 kJ/mol; a = 5.097 Å, b = 6.454 Å, c = 6.792 Å, α = 86.8 °, β = 79.9 °, γ = 82.0 °
   Mg: 6 O at 1.96–2.33 Å
   Cu: 6 O at 1.95–2.37 Å
   Ge: 4 O at 1.69–1.81 Å
   O: 1 to 2 Ge at 1.69–1.81 Å, 1 Mg at 1.96–2.33 Å, 0 to 2 Cu at 1.95–2.37 Å
b) P2_1/c, 112.1 Å³ per formula unit, relative energy 8.7 kJ/mol; a = 9.541 Å, b = 9.080 Å, c = 5.287 Å, β = 101.8 °
   Mg: 6 O at 1.98–2.31 Å
   Cu: 6 O at 1.97–2.40 Å
   Ge: 4 O at 1.70–1.80 Å
   O: 1 to 2 Ge at 1.70–1.80 Å, 1 Mg at 1.98–2.31 Å, 0 to 2 Cu at 1.97–2.40 Å

---

## Relaxed crystal structures (±0.04 eV/atom)

### Cu3GeP2O10
Space group P2_1/m (No. 11), 32 atoms in the conventional cell
Cell: a = 4.631 Å, b = 8.270 Å, c = 9.493 Å, β = 103.52 °
Cu ×2 at 0.0000 0.5000 0.5000
Cu ×4 at 0.0531 0.4344 0.8348
Ge ×2 at 0.3190 0.2500 0.3233
P ×2 at 0.5024 0.2500 0.6342
P ×2 at 0.4032 0.7500 0.9571
O ×2 at 0.5312 0.2500 0.1964
O ×2 at 0.6067 0.2500 0.4862
O ×4 at 0.1180 0.4241 0.3260
O ×4 at 0.3221 0.4017 0.6404
O ×2 at 0.7931 0.2500 0.7506
O ×2 at 0.2983 0.2500 0.9302
O ×4 at 0.2286 0.5981 0.9707
Volume 176.7 Å³ per formula unit, formation energy -1.834 eV/atom

### CuPb3Ge5O14
Space group C2/c (No. 15), 92 atoms in the conventional cell
Cell: a = 17.883 Å, b = 8.153 Å, c = 10.340 Å, β = 124.27 °
Cu ×4 at 0.0000 0.0000 0.0000
Ge ×8 at 0.3381 0.8151 0.3670
Ge ×8 at 0.3752 0.2008 0.3463
Ge ×4 at 0.0000 0.7899 0.2500
Pb ×8 at 0.8151 0.0343 0.0620
Pb ×4 at 0.0000 0.3531 0.2500
O ×8 at 0.8498 0.7266 0.7164
O ×8 at 0.7274 0.7264 0.8179
O ×8 at 0.9442 0.6231 0.2915
O ×8 at 0.9355 0.0599 0.7835
O ×8 at 0.8483 0.4751 0.9160
O ×8 at 0.9226 0.8261 0.5122
O ×8 at 0.9046 0.1915 0.5300
Volume 311.4 Å³ per formula unit, formation energy -1.695 eV/atom

### Cu2Sc2Ge4O13
Space group P2_1/m (No. 11), 42 atoms in the conventional cell
Cell: a = 4.876 Å, b = 8.685 Å, c = 12.317 Å, β = 95.74 °
Sc ×4 at 0.4529 0.0603 0.1277
Cu ×4 at 0.4526 0.9967 0.3770
Ge ×2 at 0.0997 0.7500 0.0146
Ge ×2 at 0.8986 0.7500 0.4930
Ge ×2 at 0.8340 0.7500 0.2528
Ge ×2 at 0.9963 0.7500 0.7318
O ×4 at 0.3029 0.4145 0.5042
O ×2 at 0.7875 0.7500 0.9338
O ×4 at 0.3700 0.4148 0.7507
O ×4 at 0.7113 0.4182 0.9966
O ×2 at 0.0640 0.7500 0.3731
O ×2 at 0.7078 0.2500 0.1776
O ×2 at 0.9465 0.2500 0.8471
O ×2 at 0.8569 0.2500 0.3937
O ×4 at 0.2096 0.0870 0.2595
Volume 259.5 Å³ per formula unit, formation energy -2.268 eV/atom

### CuSm2Ge2O8
Space group Cm (No. 8), 52 atoms in the conventional cell
Cell: a = 9.613 Å, b = 15.198 Å, c = 5.110 Å, β = 121.53 °
Sm ×4 at 0.9178 0.3803 0.1789
Sm ×4 at 0.9224 0.1205 0.6765
Cu ×4 at 0.6303 0.2928 0.3774
Ge ×2 at 0.1637 0.0000 0.3830
Ge ×4 at 0.6779 0.2100 0.9192
Ge ×2 at 0.6669 0.0000 0.9697
O ×4 at 0.8593 0.2333 0.9277
O ×4 at 0.6589 0.4064 0.5839
O ×2 at 0.9954 0.5000 0.0052
O ×4 at 0.5092 0.2406 0.5541
O ×4 at 0.6668 0.0924 0.7566
O ×2 at 0.8348 0.5000 0.3423
O ×2 at 0.8346 0.0000 0.3455
O ×4 at 0.6679 0.1706 0.2375
O ×2 at 0.9993 0.0000 0.9986
O ×4 at 0.6742 0.3260 0.0737
Volume 159.1 Å³ per formula unit, formation energy -2.616 eV/atom

### CuTb2Ge4O12
Space group P-1 (No. 2), 19 atoms in the conventional cell
Cell: a = 4.890 Å, b = 7.231 Å, c = 7.960 Å, α = 66.15 °, β = 87.02 °, γ = 77.51 °
Tb ×2 at 0.0463 0.7690 0.4531
Cu ×1 at 0.0000 0.0000 0.0000
Ge ×2 at 0.5399 0.8317 0.7794
Ge ×2 at 0.5782 0.6169 0.2038
O ×2 at 0.7717 0.9347 0.6135
O ×2 at 0.7812 0.5778 0.3907
O ×2 at 0.4193 0.6529 0.7176
O ×2 at 0.7338 0.6982 0.9905
O ×2 at 0.7478 0.2276 0.8090
O ×2 at 0.7522 0.9958 0.2022
Volume 251.1 Å³ per formula unit, formation energy -2.417 eV/atom

### CuTm2Ge2O8
Space group Cm (No. 8), 52 atoms in the conventional cell
Cell: a = 9.372 Å, b = 14.872 Å, c = 5.050 Å, β = 122.13 °
Tm ×4 at 0.9190 0.6190 0.1812
Tm ×4 at 0.9231 0.8801 0.6783
Cu ×4 at 0.6312 0.7075 0.3799
Ge ×2 at 0.1649 0.0000 0.3854
Ge ×4 at 0.6771 0.7894 0.9182
Ge ×2 at 0.6668 0.0000 0.9704
O ×4 at 0.8615 0.7650 0.9209
O ×4 at 0.6598 0.5940 0.5930
O ×2 at 0.9910 0.5000 0.0065
O ×4 at 0.5006 0.7591 0.5464
O ×4 at 0.6668 0.9073 0.7491
O ×2 at 0.8402 0.5000 0.3438
O ×2 at 0.3393 0.5000 0.3555
O ×4 at 0.6690 0.8319 0.2405
O ×2 at 0.9958 0.0000 0.9917
O ×4 at 0.6750 0.6716 0.0733
Volume 149.0 Å³ per formula unit, formation energy -2.657 eV/atom

### CuU2Ge2O18
Space group P1 (No. 1), 23 atoms in the conventional cell
Cell: a = 6.900 Å, b = 7.120 Å, c = 8.006 Å, α = 66.67 °, β = 69.07 °, γ = 89.22 °
U ×1 at 0.6218 0.7419 0.4956
U ×1 at 0.3590 0.2498 0.4914
Cu ×1 at 0.0361 1.0000 0.0075
Ge ×1 at 0.1783 0.7821 0.4229
Ge ×1 at 0.8452 0.2585 0.4375
O ×1 at 0.0723 0.6460 0.9921
O ×1 at 0.9230 0.2882 0.0776
O ×1 at 0.2019 0.9095 0.1664
O ×1 at 0.8789 0.0381 0.8676
O ×1 at 0.3319 0.5854 0.4565
O ×1 at 0.3218 0.9407 0.4699
O ×1 at 0.6761 0.4361 0.4619
O ×1 at 0.6543 0.0555 0.5094
O ×1 at 0.9811 0.5911 0.9124
O ×1 at 0.0264 0.2988 0.1875
O ×1 at 0.9121 0.7204 0.5426
O ×1 at 0.0326 0.2389 0.5341
O ×1 at 0.4724 0.6152 0.7528
O ×1 at 0.4596 0.3601 0.2299
O ×1 at 0.7857 0.8738 0.2215
O ×1 at 0.2614 0.1317 0.7733
O ×1 at 0.4735 0.0277 0.0292
O ×1 at 0.4947 0.2104 0.9604
Volume 333.6 Å³ per formula unit, formation energy -1.440 eV/atom

### Zn3Cu2Ge3O12
Space group Ia-3d (No. 230), 160 atoms in the conventional cell
Cell: a = 11.804 Å
Zn ×24 at 0.1250 0.5000 0.7500
Cu ×16 at 0.7500 0.7500 0.7500
Ge ×24 at 0.2500 0.6250 0.5000
O ×96 at 0.0968 0.6947 0.7229
Volume 205.6 Å³ per formula unit, formation energy -1.457 eV/atom

---

## GCu2GeS4 in Pmn2_1 (No. 31): G = Zn, Cd and Hg (±3 kJ/mol per atom)

compound   a (Å)  b (Å)  c (Å)  G–S distance (Å)  energy of formation (kJ/mol)
ZnCu2GeS4  7.403  6.498  6.172  2.32              −482
CdCu2GeS4  7.680  6.522  6.278  2.52              −438
HgCu2GeS4  7.662  6.529  6.295  2.52              −331

---

## Mixtures of solids and their lowest-energy products at 0 K

3 GeF2 + PbF4 ⟶ Ge3F8 + PbF2
Formation energies (eV): GeF2 −6.49; PbF4 −9.35; Ge3F8 −26.25; PbF2 −6.96.
ΔE = 1×(−26.25) + 1×(−6.96) − 3×(−6.49) − 1×(−9.35) = −4.39 ± 0.1 eV

UF6 + SbF5: no products of lower energy found

RuSe2 + Tm2Se3: no products of lower energy found

3 AgI + Ti ⟶ 3 Ag + TiI3
Formation energies (eV): AgI −0.646; Ti 0.000; Ag 0.000; TiI3 −3.738.
ΔE = 3×(0.000) + 1×(−3.738) − 3×(−0.646) − 1×(0.000) ≈ −1.80 ± 0.14 eV

3 XeF2 + 2 Er ⟶ 3 Xe + 2 ErF3
Formation energies (eV): XeF2 −1.57; Er 0.00; Xe 0.00; ErF3 −17.69.
ΔE = 3×(0.00) + 2×(−17.69) − 3×(−1.57) − 2×(0.00) = −30.67 ± 0.2 eV

YbF3 + TaF5: no products of lower energy found

InF3 + WF6: no products of lower energy found

Ac2O3 + Ag: no products of lower energy found

GaI3 + NiI2: no products of lower energy found

HoCl3 + Pt: no products of lower energy found

---

## Median bond lengths in relaxed crystals

Ge(IV)–F: neighbours 6; average length, median 1.79 Å; average length, middle 80% 1.79–1.79 Å; crystals 13; example Li2GeF6.